Relaxed crystal structure (computed, from a machine-learned potential, ±5 kJ/mol per atom)

CaH6As2F18
Space group P2_1/c (No. 14), 108 atoms in the conventional cell
Cell: a = 9.409 Å, b = 14.528 Å, c = 9.753 Å, β = 109.12 °
Ca ×4; neighbours 8 F at 2.30–2.46 Å
As ×4; neighbours 6 F at 1.69–1.78 Å
As ×4; neighbours 6 F at 1.69–1.76 Å
H ×4; neighbours 1 F at 0.94 Å
H ×4; neighbours 1 F at 0.96 Å
H ×4; neighbours 1 F at 0.94 Å
H ×4; neighbours 1 F at 0.97 Å
H ×4; neighbours 1 F at 0.95 Å
H ×4; neighbours 1 F at 0.94 Å
F ×4; neighbours 1 As at 1.73 Å
F ×4; neighbours 1 H at 0.96 Å, 1 Ca at 2.46 Å
F ×4; neighbours 1 H at 0.94 Å, 1 Ca at 2.30 Å
F ×4; neighbours 1 As at 1.69 Å
F ×4; neighbours 1 As at 1.70 Å
F ×4; neighbours 1 As at 1.69 Å
F ×4; neighbours 1 As at 1.78 Å
F ×4; neighbours 1 As at 1.69 Å
F ×4; neighbours 1 H at 0.94 Å, 1 Ca at 2.31 Å
F ×4; neighbours 1 H at 0.94 Å, 1 Ca at 2.40 Å
F ×4; neighbours 1 As at 1.77 Å
F ×4; neighbours 1 As at 1.70 Å
F ×4; neighbours 1 H at 0.95 Å, 1 Ca at 2.30 Å
F ×4; neighbours 1 As at 1.70 Å
F ×4; neighbours 1 As at 1.73 Å
F ×4; neighbours 1 As at 1.76 Å, 1 Ca at 2.31 Å
F ×4; neighbours 1 As at 1.76 Å, 1 Ca at 2.33 Å
F ×4; neighbours 1 H at 0.97 Å, 1 Ca at 2.41 Å
Volume 314.9 Å³ per formula unit, formation energy -5836 kJ/mol